## Li2NiMn2O6 polymorphs (computed, ±7 meV/atom)

A) P-1, 101.7 Å³ per formula unit, relative energy 0 meV/atom
   Li: 6 O at 2.04–2.20 Å
   Mn: 6 O at 1.80–2.00 Å
   Ni: 6 O at 1.97–2.10 Å
   O: 1 to 3 Mn at 1.80–2.00 Å, 0 to 2 Ni at 1.97–2.10 Å, 2 Li at 2.04–2.20 Å

B) Cmce, 106.6 Å³ per formula unit, relative energy 15 meV/atom
   Li: 4 O at 1.98–2.02 Å
   Mn: 6 O at 1.87–1.92 Å, 1 Mn at 2.79 Å
   Ni: 6 O at 2.02–2.07 Å
   O: 2 Mn at 1.87–1.92 Å, 1 Ni at 2.02–2.07 Å, 0 to 2 Li at 1.98–2.02 Å

## Li2NiMnO4 polymorphs (±1.2 kcal/mol)

A) I-4m2, 66.3 Å³ per formula unit, energy above the lowest 9.5 kcal/mol
   Li: 6 O at 1.98–2.33 Å
   Li: 6 O at 1.99–2.18 Å
   Mn: 6 O at 1.89–1.98 Å
   Ni: 6 O at 1.99–2.04 Å
   O: 1 Mn at 1.89 Å, 3 Li at 1.99–2.33 Å, 2 Ni at 1.99 Å
   O: 2 Mn at 1.98 Å, 3 Li at 1.98–2.18 Å, 1 Ni at 2.04 Å

B) P2/m, 67.7 Å³ per formula unit, energy above the lowest 0.2 kcal/mol
   Li: 6 O at 2.15–2.19 Å
   Li: 6 O at 2.03–2.06 Å
   Mn: 6 O at 1.89–1.93 Å
   Ni: 6 O at 2.03–2.06 Å
   O: 1 Mn at 1.89 Å, 2 Ni at 2.03 Å, 3 Li at 2.06–2.19 Å
   O: 2 Mn at 1.93 Å, 3 Li at 2.03–2.15 Å, 1 Ni at 2.06 Å

C) Imma, 67.7 Å³ per formula unit, energy above the lowest 0.0 kcal/mol
   Li: 6 O at 2.04–2.06 Å
   Li: 6 O at 2.15–2.19 Å
   Mn: 6 O at 1.89–1.93 Å
   Ni: 6 O at 2.03–2.06 Å
   O: 1 Mn at 1.89 Å, 2 Ni at 2.03 Å, 3 Li at 2.06–2.19 Å
   O: 2 Mn at 1.93 Å, 3 Li at 2.04–2.15 Å, 1 Ni at 2.06 Å